# Polymorphs of Li2Ni3TeO8 (calculated, ±2 kcal/mol)

1) Cmc2_1, 135.8 Å³ per formula unit, relative energy 2.3 kcal/mol; a = 5.772 Å, b = 9.975 Å, c = 9.436 Å
   Li: 4 O at 1.79–1.96 Å
   Ni: 6 O at 1.83–2.11 Å
   Te: 6 O at 1.91–1.96 Å
   O: 0 to 1 Te at 1.91–1.96 Å, 1 Li at 1.79–1.96 Å, 2 to 3 Ni at 1.83–2.11 Å
2) C2/m, 142.3 Å³ per formula unit, relative energy 0.0 kcal/mol; a = 10.097 Å, b = 5.784 Å, c = 5.979 Å, β = 125.4 °
   Li: 4 O at 1.95–1.99 Å
   Ni: 6 O at 1.86–2.10 Å
   Te: 6 O at 1.91–1.93 Å
   O: 2 to 3 Ni at 1.86–2.10 Å, 1 Li at 1.95–1.99 Å, 0 to 1 Te at 1.91–1.93 Å
3) C2/c, 142.2 Å³ per formula unit, relative energy 0.3 kcal/mol; a = 10.021 Å, b = 5.818 Å, c = 10.343 Å, β = 109.4 °
   Li: 4 O at 1.95–2.00 Å
   Ni: 6 O at 1.86–2.09 Å
   Te: 6 O at 1.92 Å
   O: 2 to 3 Ni at 1.86–2.09 Å, 1 Li at 1.95–2.00 Å, 0 to 1 Te at 1.92 Å
4) C2/m, 142.7 Å³ per formula unit, relative energy 27.6 kcal/mol; a = 9.907 Å, b = 5.924 Å, c = 6.085 Å, β = 127.0 °
   Li: 6 O at 2.02–2.31 Å
   Ni: 6 O at 1.87–2.09 Å
   Te: 6 O at 1.91–1.94 Å
   O: 2 to 3 Ni at 1.87–2.09 Å, 1 to 2 Li at 2.02–2.31 Å, 0 to 1 Te at 1.91–1.94 Å